Lowest-energy products of mixtures of solids, 0 K (computed)

Sb2O5 + Fe2O3 ⟶ 2 FeSbO4   -1.21 ± 0.2 eV
Au2O3 + MnO2: no products of lower energy found
CaO + Tl2O: no products of lower energy found
12 PtI2 + 8 Al ⟶ 5 AlI3 + 3 Pt3Al + 3 PtI3   -21.34 ± 0.8 eV